Relaxed crystal structure (calculated, from a machine-learned potential, ±0.03 eV per atom)

### K4MoS3O14
Space group Pnma (No. 62), 88 atoms in the conventional cell
Cell: a = 7.536 Å, b = 17.013 Å, c = 10.467 Å
K ×8 at 0.5659 0.9119 0.7609; neighbours 9 O at 2.62–3.19 Å
K ×8 at 0.7422 0.8913 0.3962; neighbours 8 O at 2.69–3.00 Å
Mo ×4 at 0.1772 0.7500 0.4322; neighbours 6 O at 1.69–2.27 Å
S ×8 at 0.7675 0.9345 0.0625; neighbours 4 O at 1.46–1.55 Å
S ×4 at 0.8795 0.7500 0.5995; neighbours 4 O at 1.44–1.52 Å
O ×4 at 0.4278 0.2500 0.1351; neighbours 1 S at 1.50 Å, 1 Mo at 2.27 Å, 2 K at 2.96 Å
O ×8 at 0.1685 0.0041 0.3996; neighbours 1 S at 1.46 Å, 3 K at 2.70–2.98 Å
O ×8 at 0.2936 0.6785 0.8591; neighbours 1 S at 1.44 Å, 3 K at 2.62–2.85 Å
O ×8 at 0.6297 0.6327 0.0525; neighbours 1 S at 1.55 Å, 1 Mo at 2.03 Å, 2 K at 3.00–3.18 Å
O ×8 at 0.6029 0.4122 0.6591; neighbours 1 S at 1.46 Å, 3 K at 2.69–3.19 Å
O ×4 at 0.1893 0.7500 0.2709; neighbours 1 Mo at 1.69 Å, 2 K at 3.00 Å
O ×4 at 0.8912 0.7500 0.4543; neighbours 1 S at 1.52 Å, 1 Mo at 2.17 Å, 2 K at 2.72 Å
O ×8 at 0.8442 0.9434 0.9353; neighbours 1 S at 1.46 Å, 3 K at 2.70–2.92 Å
O ×4 at 0.8895 0.7500 0.0155; neighbours 1 Mo at 1.69 Å
Volume 335.5 Å³ per formula unit, formation energy -44.15 eV per formula unit